Relaxed crystal structure (calculated, machine-learned potential, ±0.03 eV/atom)

### Mg14CdCrO16
Space group Pmmm (No. 47), 32 atoms in the conventional cell
Cell: a = 4.244 Å, b = 8.431 Å, c = 8.542 Å
Mg ×1 at 0.5000 0.5000 0.0000; neighbours 6 O at 2.00–2.12 Å
Mg ×1 at 0.5000 0.0000 0.5000; neighbours 6 O at 2.00–2.14 Å
Mg ×2 at 0.0000 0.5000 0.7530; neighbours 6 O at 2.11–2.16 Å
Mg ×2 at 0.0000 0.0000 0.7447; neighbours 6 O at 2.09–2.18 Å
Mg ×2 at 0.0000 0.7496 0.5000; neighbours 6 O at 2.10–2.13 Å
Mg ×2 at 0.0000 0.7452 0.0000; neighbours 6 O at 2.07–2.15 Å
Mg ×4 at 0.5000 0.7471 0.7497; neighbours 6 O at 2.08–2.14 Å
Cr ×1 at 0.5000 0.5000 0.5000; neighbours 6 O at 2.08–2.22 Å
Cd ×1 at 0.5000 0.0000 0.0000; neighbours 6 O at 2.12–2.27 Å
O ×2 at 0.5000 0.7467 0.5000; neighbours 1 Cr at 2.08 Å, 5 Mg at 2.12 Å
O ×2 at 0.5000 0.7375 0.0000; neighbours 5 Mg at 2.00–2.14 Å, 1 Cd at 2.21 Å
O ×4 at 0.0000 0.7503 0.7498; neighbours 6 Mg at 2.11–2.14 Å
O ×1 at 0.0000 0.5000 0.5000; neighbours 4 Mg at 2.10–2.16 Å, 2 Cr at 2.12 Å
O ×1 at 0.0000 0.5000 0.0000; neighbours 6 Mg at 2.07–2.12 Å
O ×1 at 0.0000 0.0000 0.5000; neighbours 6 Mg at 2.09–2.12 Å
O ×1 at 0.0000 0.0000 0.0000; neighbours 2 Cd at 2.12 Å, 4 Mg at 2.15–2.18 Å
O ×2 at 0.5000 0.5000 0.7595; neighbours 5 Mg at 2.05–2.12 Å, 1 Cr at 2.22 Å
O ×2 at 0.5000 0.0000 0.7346; neighbours 5 Mg at 2.00–2.14 Å, 1 Cd at 2.27 Å
Volume 305.6 Å³ per formula unit, formation energy -2.883 eV/atom


Relaxed crystal structures

MgCd2Cr2O8
Space group Amm2 (No. 38), 26 atoms in the conventional cell
Cell: a = 6.508 Å, b = 5.845 Å, c = 9.031 Å
Mg ×2; neighbours 4 O at 1.98–2.00 Å
Cr ×2; neighbours 4 O at 1.62–1.83 Å
Cr ×2; neighbours 4 O at 1.68–1.74 Å
Cd ×4; neighbours 6 O at 2.26–2.34 Å
O ×4; neighbours 1 Cr at 1.68 Å, 2 Cd at 2.26 Å
O ×4; neighbours 1 Cr at 1.83 Å, 1 Mg at 2.00 Å, 2 Cd at 2.28 Å
O ×4; neighbours 1 Cr at 1.74 Å, 1 Mg at 1.98 Å, 1 Cd at 2.26 Å
O ×4; neighbours 1 Cr at 1.62 Å, 1 Cd at 2.34 Å
Volume 171.8 Å³ per formula unit, formation energy -1.798 eV/atom

---

CdMnCr4S8
Space group F-43m (No. 216), 56 atoms in the conventional cell
Cell: a = 10.155 Å
Mn ×4; neighbours 4 S at 2.41 Å
Cr ×16; neighbours 6 S at 2.40–2.42 Å
Cd ×4; neighbours 4 S at 2.46 Å
S ×16; neighbours 3 Cr at 2.40 Å, 1 Cd at 2.46 Å
S ×16; neighbours 1 Mn at 2.41 Å, 3 Cr at 2.42 Å
Volume 261.8 Å³ per formula unit, formation energy -0.967 eV/atom
Same arrangement of atoms: CuCr4FeS8, AgCr4InSe8, CdMnCr4Se8, CuFeRh4S8

---

CdMnCr4Se8
Space group F-43m (No. 216), 56 atoms in the conventional cell
Cell: a = 10.661 Å
Mn ×4; neighbours 4 Se at 2.52 Å
Cr ×16; neighbours 6 Se at 2.53–2.54 Å
Cd ×4; neighbours 4 Se at 2.57 Å
Se ×16; neighbours 3 Cr at 2.53 Å, 1 Cd at 2.57 Å
Se ×16; neighbours 1 Mn at 2.52 Å, 3 Cr at 2.54 Å
Volume 302.9 Å³ per formula unit, formation energy -0.783 eV/atom
Same arrangement of atoms: LiCr4InS8, AgCr4InSe8, CuCr4FeS8, ZnCoFe4O8